# Crystal structures (computed, from a machine-learned potential, ±0.04 eV per atom)

Ba2ZnP6O28
Space group C2/c (No. 15), 148 atoms in the conventional cell
Cell: a = 26.569 Å, b = 7.354 Å, c = 13.437 Å, β = 102.64 °
Ba ×8; neighbours 10 O at 2.64–3.35 Å
Zn ×4; neighbours 2 O at 1.79 Å
P ×8; neighbours 4 O at 1.47–1.62 Å
P ×8; neighbours 4 O at 1.47–1.59 Å
P ×8; neighbours 4 O at 1.48–1.63 Å
O ×8; neighbours 2 P at 1.57–1.63 Å
O ×8; neighbours 2 P at 1.59–1.61 Å
O ×8; neighbours 2 P at 1.59–1.62 Å
O ×8; neighbours 1 P at 1.47 Å, 2 Ba at 2.64–3.09 Å
O ×8; neighbours 1 P at 1.49 Å, 2 Ba at 2.76–2.78 Å
O ×8; neighbours 1 P at 1.47 Å, 1 Ba at 2.71 Å
O ×8; neighbours 1 P at 1.53 Å, 1 Zn at 1.79 Å
O ×8; neighbours 1 P at 1.48 Å, 1 Ba at 2.74 Å
O ×8; neighbours 1 P at 1.48 Å, 2 Ba at 2.75–3.08 Å
O ×8; neighbours 1 O at 1.21 Å, 2 Ba at 3.01–3.35 Å
O ×8; neighbours 1 O at 1.21 Å
O ×8; neighbours 1 O at 1.20 Å
O ×8; neighbours 1 O at 1.21 Å
O ×8; neighbours 1 O at 1.20 Å
Volume 640.5 Å³ per formula unit, formation energy −69.74 eV per formula unit

BaZn2P2O8
Space group P2_1/c (No. 14), 52 atoms in the conventional cell
Cell: a = 8.540 Å, b = 9.733 Å, c = 9.129 Å, β = 91.54 °
Ba ×4; neighbours 9 O at 2.69–3.46 Å
Zn ×4; neighbours 4 O at 1.91–1.96 Å
Zn ×4; neighbours 4 O at 1.91–1.98 Å
P ×4; neighbours 4 O at 1.53–1.54 Å
P ×4; neighbours 4 O at 1.52–1.54 Å
O ×4; neighbours 1 P at 1.54 Å, 1 Zn at 1.95 Å, 1 Ba at 2.73 Å
O ×4; neighbours 1 P at 1.52 Å, 1 Zn at 1.91 Å
O ×4; neighbours 1 P at 1.53 Å, 1 Zn at 1.96 Å, 1 Ba at 2.74 Å
O ×4; neighbours 1 P at 1.54 Å, 1 Zn at 1.91 Å, 1 Ba at 2.69 Å
O ×4; neighbours 1 P at 1.54 Å, 1 Zn at 1.96 Å, 2 Ba at 2.73–3.24 Å
O ×4; neighbours 1 P at 1.54 Å, 1 Zn at 1.94 Å, 1 Ba at 2.72 Å
O ×4; neighbours 1 P at 1.53 Å, 1 Zn at 1.94 Å, 1 Ba at 2.82 Å
O ×4; neighbours 1 P at 1.54 Å, 1 Zn at 1.98 Å, 2 Ba at 2.80–3.46 Å
Volume 189.6 Å³ per formula unit, formation energy −34.68 eV per formula unit

BaZr4P6O24
Space group R-3 (No. 148), 105 atoms in the conventional cell
Cell: a = 8.602 Å, c = 24.028 Å
Ba ×3; neighbours 12 O at 2.73–3.41 Å
Zr ×6; neighbours 6 O at 2.04–2.11 Å
Zr ×6; neighbours 6 O at 2.02–2.12 Å
P ×18; neighbours 4 O at 1.52–1.54 Å
O ×18; neighbours 1 P at 1.53 Å, 1 Zr at 2.11 Å, 1 Ba at 3.41 Å
O ×18; neighbours 1 P at 1.52 Å, 1 Zr at 2.02 Å
O ×18; neighbours 1 P at 1.54 Å, 1 Zr at 2.12 Å, 1 Ba at 2.73 Å
O ×18; neighbours 1 P at 1.52 Å, 1 Zr at 2.04 Å
Volume 513.3 Å³ per formula unit, formation energy −109.60 eV per formula unit

BaPaO3
Space group Pm-3m (No. 221), 5 atoms in the conventional cell
Cell: a = 4.476 Å
Ba ×1; neighbours 12 O at 3.17 Å
Pa ×1; neighbours 6 O at 2.24 Å
O ×3; neighbours 2 Pa at 2.24 Å, 4 Ba at 3.17 Å
Volume 89.7 Å³ per formula unit, formation energy −17.30 eV per formula unit

Ba2PrPaO6
Space group Fm-3m (No. 225), 40 atoms in the conventional cell
Cell: a = 8.932 Å
Ba ×8; neighbours 12 O at 3.16 Å
Pr ×4; neighbours 6 O at 2.31 Å
Pa ×4; neighbours 6 O at 2.16 Å
O ×24; neighbours 1 Pa at 2.16 Å, 1 Pr at 2.31 Å, 4 Ba at 3.16 Å
Volume 178.2 Å³ per formula unit, formation energy −35.77 eV per formula unit

Ba2ScPaO6
Space group Fm-3m (No. 225), 40 atoms in the conventional cell
Cell: a = 8.523 Å
Ba ×8; neighbours 12 O at 3.01 Å
Sc ×4; neighbours 6 O at 2.10 Å
Pa ×4; neighbours 6 O at 2.16 Å
O ×24; neighbours 1 Sc at 2.10 Å, 1 Pa at 2.16 Å, 4 Ba at 3.01 Å
Volume 154.8 Å³ per formula unit, formation energy −37.43 eV per formula unit

Ba2SmPaO6
Space group Fm-3m (No. 225), 40 atoms in the conventional cell
Cell: a = 8.860 Å
Ba ×8; neighbours 12 O at 3.13 Å
Sm ×4; neighbours 6 O at 2.27 Å
Pa ×4; neighbours 6 O at 2.16 Å
O ×24; neighbours 1 Pa at 2.16 Å, 1 Sm at 2.27 Å, 4 Ba at 3.13 Å
Volume 173.9 Å³ per formula unit, formation energy −36.16 eV per formula unit

Ba2TbPaO6
Space group Fm-3m (No. 225), 40 atoms in the conventional cell
Cell: a = 8.798 Å
Ba ×8; neighbours 12 O at 3.11 Å
Tb ×4; neighbours 6 O at 2.24 Å
Pa ×4; neighbours 6 O at 2.16 Å
O ×24; neighbours 1 Pa at 2.16 Å, 1 Tb at 2.24 Å, 4 Ba at 3.11 Å
Volume 170.3 Å³ per formula unit, formation energy −36.59 eV per formula unit

* * *

# Crystal structures (±0.04 eV/atom)

### Ba2TmPaO6
Space group Fm-3m (No. 225), 40 atoms in the conventional cell
Cell: a = 8.720 Å
Ba ×8 at 0.7500 0.7500 0.7500
Tm ×4 at 0.0000 0.0000 0.0000
Pa ×4 at 0.5000 0.0000 0.0000
O ×24 at 0.2477 0.5000 0.0000
Volume 165.8 Å³ per formula unit, formation energy -3.712 eV/atom
Same arrangement of atoms: K2NaAsBr6, Rb2TlGaI6, Ba2LuMoO6, MgPb2WO6

### BaPbO3
Space group Imma (No. 74), 20 atoms in the conventional cell
Cell: a = 5.986 Å, b = 8.445 Å, c = 6.059 Å
Ba ×4 at 0.5000 0.2500 0.0034
Pb ×4 at 0.0000 0.0000 0.0000
O ×8 at 0.2500 0.9667 0.7500
O ×4 at 0.0000 0.7500 0.0613
Volume 76.6 Å³ per formula unit, formation energy -1.962 eV/atom

### BaPb3O4
Space group P-62c (No. 190), 16 atoms in the conventional cell
Cell: a = 7.738 Å, c = 6.169 Å
Ba ×2 at 0.6667 0.3333 0.2500
Pb ×6 at 0.1686 0.3415 0.2500
O ×2 at 0.3333 0.6667 0.2500
O ×6 at 0.3912 0.0000 0.0000
Volume 159.9 Å³ per formula unit, formation energy -1.631 eV/atom

### BaPbO3
Space group Pm (No. 6), 5 atoms in the conventional cell
Cell: a = 4.301 Å, b = 5.033 Å, c = 4.314 Å, β = 100.62 °
Ba ×1 at 0.8726 0.5000 0.8720
Pb ×1 at 0.3824 0.0000 0.3785
O ×1 at 0.2592 0.5000 0.4829
O ×1 at 0.4823 0.5000 0.2580
O ×1 at 0.0035 0.0000 0.0086
Volume 91.8 Å³ per formula unit, formation energy -1.611 eV/atom

### Ba3PbO
Space group Pm-3m (No. 221), 5 atoms in the conventional cell
Cell: a = 5.427 Å
Ba ×3 at 0.0000 0.5000 0.0000
Pb ×1 at 0.5000 0.5000 0.5000
O ×1 at 0.0000 0.0000 0.0000
Volume 159.8 Å³ per formula unit, formation energy -1.619 eV/atom
Same arrangement of atoms: La3SnN, Nd3TlC, Fe3ZnC, Yb3InC

### Ba2PbPuO6
Space group C2/m (No. 12), 20 atoms in the conventional cell
Cell: a = 10.516 Å, b = 6.071 Å, c = 6.126 Å, β = 125.46 °
Ba ×4 at 0.7508 0.0000 0.2553
Pu ×2 at 0.0000 0.0000 0.0000
Pb ×2 at 0.0000 0.5000 0.5000
O ×4 at 0.7526 0.5000 0.1890
O ×8 at 0.9656 0.2515 0.7122
Volume 159.3 Å³ per formula unit, formation energy -2.714 eV/atom